## Relaxed crystal structures (computed, ±0.07 eV/atom)

### NiH14C3NCl3O2
Space group Pc (No. 7), 96 atoms in the conventional cell
Cell: a = 6.706 Å, b = 10.295 Å, c = 15.149 Å, β = 91.08 °
Ni ×2 at 0.5133 0.7518 0.9991; neighbours 2 O at 1.82–1.91 Å, 4 Cl at 2.25–2.47 Å
Ni ×2 at 0.0121 0.7473 0.0009; neighbours 2 O at 1.82–1.90 Å, 4 Cl at 2.25–2.47 Å
H ×2 at 0.2610 0.3602 0.9441
H ×2 at 0.2527 0.1865 0.0423; neighbours 1 C at 1.10 Å
H ×2 at 0.3951 0.2933 0.1105; neighbours 1 C at 1.09 Å
H ×2 at 0.2278 0.9269 0.0237; neighbours 1 O at 1.02 Å
H ×2 at 0.0569 0.0217 0.4643; neighbours 1 O at 0.98 Å
H ×2 at 0.7406 0.3122 0.9576; neighbours 1 C at 1.10 Å
H ×2 at 0.4144 0.0267 0.2625; neighbours 1 C at 1.09 Å
H ×2 at 0.5935 0.7937 0.3900; neighbours 1 C at 1.09 Å
H ×2 at 0.0111 0.0228 0.1583; neighbours 1 C at 1.10 Å
H ×2 at 0.5770 0.4593 0.7296; neighbours 1 C at 1.09 Å
H ×2 at 0.5514 0.8437 0.7098; neighbours 1 C at 1.09 Å
H ×2 at 0.9579 0.8238 0.7058; neighbours 1 C at 1.09 Å
H ×2 at 0.9725 0.5225 0.3520; neighbours 1 C at 1.10 Å
H ×2 at 0.9676 0.4692 0.5403; neighbours 1 O at 0.98 Å
H ×2 at 0.7633 0.8624 0.5553
H ×2 at 0.0349 0.3310 0.7975; neighbours 1 C at 1.09 Å
H ×2 at 0.8638 0.1986 0.8897; neighbours 1 C at 1.09 Å
H ×2 at 0.9086 0.4607 0.7373; neighbours 1 C at 1.09 Å
H ×2 at 0.7407 0.0694 0.0419
H ×2 at 0.1241 0.2994 0.1093; neighbours 1 C at 1.09 Å
H ×2 at 0.7278 0.4284 0.4784; neighbours 1 O at 1.02 Å
H ×2 at 0.0847 0.9489 0.7702; neighbours 1 C at 1.09 Å
H ×2 at 0.5035 0.5175 0.3412; neighbours 1 C at 1.10 Å
H ×2 at 0.2542 0.4299 0.9567
H ×2 at 0.4465 0.0351 0.4545; neighbours 1 O at 0.98 Å
H ×2 at 0.4813 0.0168 0.1485; neighbours 1 C at 1.10 Å
H ×2 at 0.5672 0.5216 0.0405; neighbours 1 O at 0.98 Å
H ×2 at 0.4404 0.6654 0.2876; neighbours 1 C at 1.09 Å
C ×2 at 0.0643 0.0961 0.2058; neighbours 3 H at 1.09 Å, 1 N at 1.44 Å
C ×2 at 0.5524 0.5889 0.2922; neighbours 3 H at 1.09 Å, 1 N at 1.44 Å
C ×2 at 0.2562 0.7617 0.6059; neighbours 3 H at 1.09 Å, 1 N at 1.44 Å
C ×2 at 0.4369 0.9184 0.7022; neighbours 3 H at 1.09 Å, 1 N at 1.44 Å
C ×2 at 0.9256 0.4094 0.7997; neighbours 3 H at 1.09 Å, 1 N at 1.44 Å
C ×2 at 0.7327 0.7393 0.3939; neighbours 3 H at 1.09 Å, 1 N at 1.44 Å
N ×2 at 0.2529 0.1436 0.1755; neighbours 3 C at 1.44 Å
N ×2 at 0.7366 0.3554 0.8244; neighbours 3 C at 1.44 Å
Cl ×2 at 0.7529 0.3853 0.1219
Cl ×2 at 0.7473 0.2311 0.6086; neighbours 2 Ni at 2.27–2.44 Å
Cl ×2 at 0.2465 0.3041 0.6028; neighbours 2 Ni at 2.25–2.47 Å
Cl ×2 at 0.7788 0.2012 0.3970; neighbours 2 Ni at 2.26–2.43 Å
Cl ×2 at 0.2801 0.2658 0.3913; neighbours 2 Ni at 2.25–2.47 Å
Cl ×2 at 0.2301 0.8867 0.3792
O ×2 at 0.4542 0.9234 0.0123; neighbours 1 H at 0.98 Å, 1 Ni at 1.82 Å
O ×2 at 0.5769 0.4277 0.4860; neighbours 2 H at 0.98–1.02 Å, 1 Ni at 1.91 Å
O ×2 at 0.0764 0.0744 0.5177; neighbours 2 H at 0.98–1.02 Å, 1 Ni at 1.90 Å
O ×2 at 0.9536 0.5764 0.9841; neighbours 1 H at 0.98 Å, 1 Ni at 1.82 Å
Volume 261.4 Å³ per formula unit, formation energy -0.397 eV/atom

### NiH44C12N8Cl2O10
Space group P-1 (No. 2), 77 atoms in the conventional cell
Cell: a = 9.200 Å, b = 9.291 Å, c = 9.355 Å, α = 74.27 °, β = 78.30 °, γ = 60.60 °
Ni ×1 at 0.0000 0.0000 0.0000; neighbours 6 O at 2.03–2.06 Å
H ×2 at 0.2856 0.8270 0.8532; neighbours 1 O at 0.99 Å
H ×2 at 0.1594 0.7952 0.7975; neighbours 1 O at 0.97 Å
H ×2 at 0.9459 0.3233 0.8873; neighbours 1 O at 0.99 Å
H ×2 at 0.1203 0.1994 0.8194; neighbours 1 O at 0.98 Å
H ×2 at 0.7624 0.1596 0.7982; neighbours 1 O at 0.97 Å
H ×2 at 0.7725 0.9849 0.8841; neighbours 1 O at 0.98 Å
H ×2 at 0.6889 0.3409 0.5399; neighbours 1 O at 0.97 Å
H ×2 at 0.5371 0.3860 0.6580; neighbours 1 O at 0.97 Å
H ×2 at 0.2746 0.2208 0.5852; neighbours 1 O at 0.98 Å
H ×2 at 0.2763 0.3225 0.6916; neighbours 1 O at 0.97 Å
H ×2 at 0.1809 0.3727 0.9819; neighbours 1 C at 1.09 Å
H ×2 at 0.0348 0.3666 0.1385; neighbours 1 C at 1.09 Å
H ×2 at 0.0470 0.4362 0.3600; neighbours 1 C at 1.09 Å
H ×2 at 0.2001 0.4981 0.3699; neighbours 1 C at 1.09 Å
H ×2 at 0.3434 0.9988 0.3621; neighbours 1 C at 1.09 Å
H ×2 at 0.1286 0.1526 0.3572; neighbours 1 C at 1.09 Å
H ×2 at 0.3836 0.4543 0.9936; neighbours 1 C at 1.09 Å
H ×2 at 0.3941 0.5071 0.1602; neighbours 1 C at 1.09 Å
H ×2 at 0.5499 0.0801 0.3726; neighbours 1 C at 1.09 Å
H ×2 at 0.4895 0.2931 0.3765; neighbours 1 C at 1.09 Å
H ×2 at 0.5376 0.0096 0.1515; neighbours 1 C at 1.09 Å
H ×2 at 0.4652 0.1709 0.9891; neighbours 1 C at 1.09 Å
C ×2 at 0.1631 0.3446 0.1031; neighbours 2 H at 1.09 Å, 2 N at 1.47 Å
C ×2 at 0.1752 0.4159 0.3255; neighbours 2 H at 1.09 Å, 2 N at 1.47 Å
C ×2 at 0.2572 0.1306 0.3215; neighbours 2 H at 1.09 Å, 2 N at 1.47 Å
C ×2 at 0.3691 0.4256 0.1150; neighbours 2 H at 1.09 Å, 2 N at 1.47 Å
C ×2 at 0.4630 0.2117 0.3324; neighbours 2 H at 1.09 Å, 2 N at 1.47 Å
C ×2 at 0.4502 0.1405 0.1104; neighbours 2 H at 1.09 Å, 2 N at 1.47 Å
N ×2 at 0.1952 0.4574 0.1619; neighbours 3 C at 1.47 Å
N ×2 at 0.2910 0.2391 0.3842; neighbours 3 C at 1.47 Å
N ×2 at 0.2780 0.1666 0.1577; neighbours 3 C at 1.47 Å
N ×2 at 0.4881 0.2491 0.1690; neighbours 3 C at 1.47 Å
Cl ×2 at 0.2647 0.5609 0.6986
O ×2 at 0.1664 0.8781 0.8363; neighbours 2 H at 0.97–0.99 Å, 1 Ni at 2.06 Å
O ×2 at 0.0347 0.2054 0.9025; neighbours 2 H at 0.98 Å, 1 Ni at 2.03 Å
O ×2 at 0.7935 0.0769 0.8910; neighbours 2 H at 0.97 Å, 1 Ni at 2.05 Å
O ×2 at 0.6568 0.3135 0.6453; neighbours 2 H at 0.97 Å
O ×2 at 0.2769 0.2177 0.6907; neighbours 2 H at 0.97 Å
Volume 668.3 Å³ per formula unit, formation energy -0.505 eV/atom

### NiH44C12N8Cl2O10
Space group P1 (No. 1), 77 atoms in the conventional cell
Cell: a = 8.680 Å, b = 9.301 Å, c = 10.291 Å, α = 115.27 °, β = 96.04 °, γ = 108.59 °
Ni: neighbours 3 O at 1.86–2.09 Å, 1 N at 2.21 Å
H: neighbours 0 to 1 O at 0.96–0.99 Å, 0 to 1 N at 1.01 Å, 0 to 1 C at 1.08 Å
C: neighbours 1 to 3 H at 1.08 Å, 1 to 2 N at 1.27–1.47 Å, 0 to 1 C at 1.50 Å
N: neighbours 1 to 2 C at 1.27–1.47 Å, 0 to 1 N at 1.39 Å, 0 to 1 H at 1.01 Å, 0 to 1 Ni at 2.21 Å
O: neighbours 1 to 2 H at 0.96–0.99 Å, 0 to 1 Ni at 1.86–2.09 Å
Volume 683.4 Å³ per formula unit, formation energy -0.425 eV/atom

### NiH24C4N8S4Cl2O8
Space group P-1 (No. 2), 51 atoms in the conventional cell
Cell: a = 7.953 Å, b = 8.542 Å, c = 8.650 Å, α = 72.22 °, β = 75.62 °, γ = 64.11 °
Ni ×1 at 0.0000 0.0000 0.0000; neighbours 4 N at 2.12 Å, 2 Cl at 2.42 Å
H ×2 at 0.5922 0.6070 0.4017; neighbours 1 C at 1.09 Å
H ×2 at 0.7349 0.3739 0.4203; neighbours 1 C at 1.09 Å
H ×2 at 0.8322 0.5392 0.3085; neighbours 1 C at 1.09 Å
H ×2 at 0.8307 0.3843 0.9655; neighbours 1 N at 1.02 Å
H ×2 at 0.6558 0.2015 0.1314; neighbours 1 N at 1.02 Å
H ×2 at 0.8102 0.1276 0.2577; neighbours 1 N at 1.02 Å
H ×2 at 0.6432 0.7538 0.5880; neighbours 1 C at 1.09 Å
H ×2 at 0.7731 0.6743 0.7555; neighbours 1 C at 1.09 Å
H ×2 at 0.8799 0.7422 0.5494; neighbours 1 C at 1.09 Å
H ×2 at 0.8512 0.0957 0.6995; neighbours 1 N at 1.02 Å
H ×2 at 0.6591 0.0301 0.9630; neighbours 1 N at 1.02 Å
H ×2 at 0.8134 0.8254 0.9734; neighbours 1 N at 1.02 Å
C ×2 at 0.7078 0.5070 0.3422; neighbours 3 H at 1.09 Å, 1 S at 1.75 Å
C ×2 at 0.7511 0.7644 0.6358; neighbours 3 H at 1.09 Å, 1 S at 1.75 Å
S ×2 at 0.6343 0.5167 0.1634; neighbours 2 O at 1.43 Å, 1 N at 1.66 Å, 1 C at 1.75 Å
S ×2 at 0.6621 0.9825 0.6617; neighbours 2 O at 1.43 Å, 1 N at 1.65 Å, 1 C at 1.75 Å
N ×2 at 0.8098 0.3494 0.0910; neighbours 1 H at 1.02 Å, 1 N at 1.43 Å, 1 S at 1.66 Å
N ×2 at 0.7901 0.1824 0.1381; neighbours 2 H at 1.02 Å, 1 N at 1.43 Å, 1 Ni at 2.13 Å
N ×2 at 0.8243 0.9825 0.7499; neighbours 1 H at 1.02 Å, 1 N at 1.42 Å, 1 S at 1.65 Å
N ×2 at 0.7952 0.9552 0.9234; neighbours 2 H at 1.02 Å, 1 N at 1.42 Å, 1 Ni at 2.12 Å
Cl ×2 at 0.0093 0.7592 0.2382; neighbours 1 Ni at 2.42 Å
O ×2 at 0.4645 0.4841 0.2076; neighbours 1 S at 1.43 Å
O ×2 at 0.6361 0.6755 0.0432; neighbours 1 S at 1.44 Å
O ×2 at 0.4874 0.0155 0.7697; neighbours 1 S at 1.43 Å
O ×2 at 0.6667 0.1045 0.5046; neighbours 1 S at 1.44 Å
Volume 498.9 Å³ per formula unit, formation energy -0.432 eV/atom

### NpH16C4N8ClO6
Space group C2/c (No. 15), 144 atoms in the conventional cell
Cell: a = 10.222 Å, b = 12.116 Å, c = 11.504 Å, β = 101.23 °
Np ×4 at 0.0000 0.2182 0.2500; neighbours 6 O at 1.84–2.49 Å, 1 Cl at 2.84 Å
H ×8 at 0.6753 0.5021 0.3451; neighbours 1 N at 1.01 Å
H ×8 at 0.7393 0.3787 0.3039; neighbours 1 N at 1.01 Å
H ×8 at 0.0726 0.9057 0.0057; neighbours 1 N at 1.01 Å
H ×8 at 0.6802 0.3219 0.1061; neighbours 1 N at 1.01 Å
H ×8 at 0.2563 0.3383 0.9469; neighbours 1 N at 1.01 Å
H ×8 at 0.1390 0.4292 0.8704; neighbours 1 N at 1.01 Å
H ×8 at 0.8820 0.3501 0.0098; neighbours 1 N at 1.01 Å
H ×8 at 0.9271 0.4256 0.8943; neighbours 1 N at 1.01 Å
C ×8 at 0.6193 0.4667 0.1710; neighbours 1 O at 1.26 Å, 2 N at 1.33 Å
C ×8 at 0.0769 0.3395 0.9983; neighbours 1 O at 1.26 Å, 2 N at 1.34 Å
N ×8 at 0.6774 0.4438 0.2832; neighbours 2 H at 1.01 Å, 1 C at 1.34 Å
N ×8 at 0.6305 0.3938 0.0866; neighbours 2 H at 1.01 Å, 1 C at 1.33 Å
N ×8 at 0.1695 0.3801 0.9417; neighbours 2 H at 1.01 Å, 1 C at 1.34 Å
N ×8 at 0.9504 0.3711 0.9615; neighbours 2 H at 1.01 Å, 1 C at 1.34 Å
Cl ×4 at 0.0000 0.4530 0.2500; neighbours 1 Np at 2.84 Å
O ×8 at 0.1629 0.2176 0.3510; neighbours 1 Np at 1.84 Å
O ×8 at 0.0553 0.0554 0.1444; neighbours 1 C at 1.26 Å, 1 Np at 2.44 Å
O ×8 at 0.1106 0.2745 0.0850; neighbours 1 C at 1.26 Å, 1 Np at 2.49 Å
Volume 349.4 Å³ per formula unit, formation energy -0.796 eV/atom

### C6H19ClN3O2
Space group P-1 (No. 2), 62 atoms in the conventional cell
Cell: a = 7.692 Å, b = 8.499 Å, c = 8.609 Å, α = 69.40 °, β = 77.09 °, γ = 85.14 °
H ×2 at 0.5812 0.3526 0.6323; neighbours 1 O at 0.97 Å
H ×2 at 0.4875 0.7008 0.9851; neighbours 1 O at 0.97 Å
H ×2 at 0.4071 0.6501 0.8632; neighbours 1 O at 0.97 Å
H ×2 at 0.6674 0.4057 0.4413; neighbours 1 O at 0.97 Å
H ×2 at 0.8084 0.5784 0.8889; neighbours 1 C at 1.09 Å
H ×2 at 0.7877 0.4778 0.7461; neighbours 1 C at 1.09 Å
H ×2 at 0.0037 0.5232 0.7616; neighbours 1 C at 1.09 Å
H ×2 at 0.9060 0.8523 0.3699; neighbours 1 C at 1.09 Å
H ×2 at 0.0185 0.6589 0.4407; neighbours 1 C at 1.09 Å
H ×2 at 0.7873 0.6612 0.4391; neighbours 1 C at 1.09 Å
H ×2 at 0.6086 0.0255 0.8472; neighbours 1 C at 1.09 Å
H ×2 at 0.7207 0.9407 0.0172; neighbours 1 C at 1.09 Å
H ×2 at 0.8032 0.1254 0.8456; neighbours 1 C at 1.09 Å
H ×2 at 0.0934 0.7723 0.7753; neighbours 1 C at 1.09 Å
H ×2 at 0.0750 0.9230 0.8760; neighbours 1 C at 1.09 Å
H ×2 at 0.9683 0.7262 0.9868; neighbours 1 C at 1.09 Å
H ×2 at 0.7129 0.1088 0.5676; neighbours 1 N at 1.02 Å
H ×2 at 0.5628 0.8189 0.5307; neighbours 1 C at 1.09 Å
H ×2 at 0.6336 0.9929 0.3432; neighbours 1 C at 1.09 Å
C ×2 at 0.5866 0.9536 0.4805; neighbours 2 H at 1.09 Å, 1 N at 1.46 Å, 1 C at 1.52 Å
C ×2 at 0.8659 0.5677 0.7657; neighbours 3 H at 1.09 Å, 1 N at 1.46 Å
C ×2 at 0.8924 0.7248 0.4601; neighbours 3 H at 1.09 Å, 1 N at 1.46 Å
C ×2 at 0.7388 0.0047 0.8806; neighbours 3 H at 1.09 Å, 1 N at 1.46 Å
C ×2 at 0.0045 0.8239 0.8628; neighbours 3 H at 1.09 Å, 1 N at 1.46 Å
C ×2 at 0.8052 0.8707 0.6647; neighbours 3 N at 1.34 Å
N ×2 at 0.7175 0.9903 0.5617; neighbours 1 H at 1.02 Å, 2 C at 1.34–1.46 Å
N ×2 at 0.8560 0.7292 0.6319; neighbours 3 C at 1.34–1.46 Å
N ×2 at 0.8461 0.8964 0.7972; neighbours 3 C at 1.34–1.46 Å
Cl ×2 at 0.6389 0.5807 0.1975
O ×2 at 0.6808 0.3272 0.5520; neighbours 2 H at 0.97 Å
O ×2 at 0.4283 0.7475 0.8902; neighbours 2 H at 0.97 Å
Volume 256.7 Å³ per formula unit, formation energy -0.363 eV/atom